# Crystal structures (computed, from a machine-learned potential, ±0.05 eV/atom)

### Na2HgTl
Space group F-43m (No. 216), 16 atoms in the conventional cell
Cell: a = 7.227 Å
Na ×4 at 0.2500 0.7500 0.7500; neighbours 4 Na at 3.13 Å, 4 Tl at 3.13 Å, 6 Hg at 3.61 Å
Na ×4 at 0.5000 0.5000 0.5000; neighbours 4 Hg at 3.13 Å, 4 Na at 3.13 Å, 6 Tl at 3.61 Å
Tl ×4 at 0.0000 0.5000 0.5000; neighbours 10 Na at 3.13–3.61 Å, 4 Hg at 3.13 Å
Hg ×4 at 0.7500 0.2500 0.2500; neighbours 4 Tl at 3.13 Å, 10 Na at 3.13–3.61 Å
Volume 94.4 Å³ per formula unit, formation energy -0.207 eV/atom
Same arrangement of atoms: W2FePb, Li2PtGa, Li2AgPb, ReCoGe2

### SnSiN2
Space group Pbca (No. 61), 64 atoms in the conventional cell
Cell: a = 4.957 Å, b = 10.949 Å, c = 15.025 Å
Si ×8 at 0.7128 0.4875 0.6884; neighbours 4 N at 1.72–1.76 Å
Si ×8 at 0.8180 0.7489 0.5613; neighbours 4 N at 1.74–1.77 Å
Sn ×8 at 0.7153 0.4690 0.9312; neighbours 3 N at 2.25–2.30 Å
Sn ×8 at 0.8876 0.7270 0.8152; neighbours 4 N at 2.24–2.75 Å
N ×8 at 0.6285 0.9779 0.7910; neighbours 2 Si at 1.72 Å, 2 Sn at 2.25–2.75 Å
N ×8 at 0.6616 0.7728 0.9565; neighbours 2 Si at 1.74–1.77 Å, 2 Sn at 2.27–2.45 Å
N ×8 at 0.6625 0.8698 0.6202; neighbours 2 Si at 1.76 Å, 2 Sn at 2.29 Å
N ×8 at 0.7405 0.6245 0.6285; neighbours 2 Si at 1.74–1.76 Å, 1 Sn at 2.24 Å
Volume 51.0 Å³ per formula unit, formation energy -0.481 eV/atom

### TbUTe6
Space group Amm2 (No. 38), 16 atoms in the conventional cell
Cell: a = 4.330 Å, b = 4.327 Å, c = 25.061 Å
Tb ×2 at 0.5000 0.0000 0.8325; neighbours 9 Te at 3.20–3.25 Å, 4 Tb at 4.33 Å
U ×2 at 0.0000 0.5000 0.6669; neighbours 9 Te at 3.21–3.23 Å, 4 U at 4.33 Å
Te ×2 at 0.0000 0.0000 0.5714; neighbours 4 Te at 3.06 Å, 2 U at 3.23 Å
Te ×2 at 0.5000 0.5000 0.9289; neighbours 4 Te at 3.06 Å, 2 Tb at 3.24 Å
Te ×2 at 0.0000 0.5000 0.7950; neighbours 4 Tb at 3.20 Å, 1 U at 3.21 Å
Te ×2 at 0.5000 0.0000 0.7049; neighbours 1 Tb at 3.20 Å, 4 U at 3.21 Å
Te ×2 at 0.0000 0.0000 0.9293; neighbours 4 Te at 3.06 Å, 2 Tb at 3.25 Å
Te ×2 at 0.5000 0.5000 0.5713; neighbours 4 Te at 3.06 Å, 2 U at 3.23 Å
Volume 234.7 Å³ per formula unit, formation energy -0.976 eV/atom

### SrIn3
Space group P6_3/mmc (No. 194), 8 atoms in the conventional cell
Cell: a = 7.084 Å, c = 5.084 Å
Sr ×2 at 0.6667 0.3333 0.7500; neighbours 12 In at 3.39–3.55 Å, 6 Sr at 4.82 Å
In ×6 at 0.1510 0.3019 0.7500; neighbours 6 In at 3.15–3.21 Å, 4 Sr at 3.39–3.55 Å
Volume 110.5 Å³ per formula unit, formation energy -0.384 eV/atom
Same arrangement of atoms: BaSn3, Mg3La